Relaxed crystal structures (computed, ±5 kJ/mol per atom)

YAu2Zn
Space group P4/mmm (No. 123), 4 atoms in the conventional cell
Cell: a = 3.351 Å, c = 6.702 Å
Y ×1 at 0.5000 0.5000 0.5000; neighbours 8 Au at 3.03 Å, 2 Zn at 3.35 Å, 8 Y at 3.35–4.74 Å
Zn ×1 at 0.5000 0.5000 0.0000; neighbours 8 Au at 2.78 Å, 2 Y at 3.35 Å
Au ×2 at 0.0000 0.0000 0.7819; neighbours 4 Zn at 2.78 Å, 5 Au at 2.92–3.35 Å, 4 Y at 3.03 Å
Volume 75.3 Å³ per formula unit, formation energy -218 kJ/mol

YZrAu2
Space group Amm2 (No. 38), 8 atoms in the conventional cell
Cell: a = 4.480 Å, b = 3.551 Å, c = 10.740 Å
Y ×2 at 0.0000 0.0000 0.7693; neighbours 7 Au at 2.88–3.06 Å, 4 Y at 3.55–4.48 Å, 6 Zr at 3.68–3.79 Å
Zr ×2 at 0.5000 0.5000 0.9847; neighbours 7 Au at 2.91–3.00 Å, 2 Zr at 3.55 Å, 6 Y at 3.68–3.79 Å
Au ×2 at 0.0000 0.0000 0.0374; neighbours 3 Y at 2.88–3.06 Å, 2 Au at 2.90 Å, 4 Zr at 2.91 Å
Au ×2 at 0.5000 0.5000 0.7096; neighbours 2 Au at 2.90 Å, 4 Y at 2.93 Å, 3 Zr at 2.95–3.00 Å
Volume 85.4 Å³ per formula unit, formation energy -259 kJ/mol

YbAu
Space group Pm-3m (No. 221), 2 atoms in the conventional cell
Cell: a = 3.559 Å
Yb ×1 at 0.0000 0.0000 0.0000; neighbours 8 Au at 3.08 Å, 6 Yb at 3.56 Å
Au ×1 at 0.5000 0.5000 0.5000; neighbours 8 Yb at 3.08 Å
Volume 45.1 Å³ per formula unit, formation energy -143 kJ/mol

Yb5Au3
Space group I4/mcm (No. 140), 32 atoms in the conventional cell
Cell: a = 7.764 Å, c = 14.114 Å
Yb ×16 at 0.6674 0.1674 0.3547; neighbours 5 Au at 3.02–3.25 Å, 11 Yb at 3.47–4.10 Å
Yb ×4 at 0.5000 0.5000 0.0000; neighbours 6 Au at 3.04–3.53 Å, 8 Yb at 3.54 Å
Au ×8 at 0.8694 0.6306 0.0000; neighbours 1 Au at 2.87 Å, 8 Yb at 3.02–3.11 Å
Au ×4 at 0.0000 0.0000 0.2500; neighbours 10 Yb at 3.25–3.53 Å
Volume 212.7 Å³ per formula unit, formation energy -484 kJ/mol